## Crystal structures (calculated, machine-learned potential, ±1.2 kcal/mol per atom)

### K3MgHoV2O8
Space group P1 (No. 1), 15 atoms in the conventional cell
Cell: a = 5.492 Å, b = 5.852 Å, c = 8.182 Å, α = 86.06 °, β = 89.55 °, γ = 66.99 °
K ×1; neighbours 8 O at 2.65–3.32 Å
K ×1; neighbours 7 O at 2.52–3.24 Å
K ×1; neighbours 7 O at 2.76–3.42 Å
Ho ×1; neighbours 6 O at 2.18–2.68 Å
Mg ×1; neighbours 5 O at 1.96–2.12 Å
V ×1; neighbours 4 O at 1.69–1.88 Å
V ×1; neighbours 4 O at 1.68–1.89 Å
O ×1; neighbours 1 V at 1.69 Å, 4 K at 2.65–2.97 Å
O ×1; neighbours 1 V at 1.68 Å, 4 K at 2.52–3.42 Å
O ×1; neighbours 1 V at 1.89 Å, 1 Mg at 2.12 Å, 1 Ho at 2.25 Å, 3 K at 2.80–3.10 Å
O ×1; neighbours 1 V at 1.79 Å, 1 Ho at 2.23 Å, 3 K at 2.81–3.07 Å
O ×1; neighbours 1 V at 1.84 Å, 1 Mg at 1.96 Å, 1 Ho at 2.18 Å, 2 K at 3.24–3.32 Å
O ×1; neighbours 1 V at 1.88 Å, 1 Mg at 2.08 Å, 1 Ho at 2.25 Å, 2 K at 2.96–3.16 Å
O ×1; neighbours 1 V at 1.78 Å, 1 Mg at 2.00 Å, 1 Ho at 2.68 Å, 2 K at 2.80–2.93 Å
O ×1; neighbours 1 V at 1.87 Å, 1 Mg at 1.99 Å, 1 Ho at 2.27 Å, 2 K at 2.79–2.95 Å
Volume 241.4 Å³ per formula unit, formation energy -886 kcal/mol

---

### InBi
Space group P4/mmm (No. 123), 2 atoms in the conventional cell
Cell: a = 3.408 Å, c = 4.992 Å
In ×1; neighbours 4 In at 3.41 Å, 8 Bi at 3.47 Å
Bi ×1; neighbours 4 Bi at 3.41 Å, 8 In at 3.47 Å
Volume 58.0 Å³ per formula unit, formation energy 1 kcal/mol

## Crystal structures (±0.07 eV/atom)

Na2UMo2H3O11
Space group P2_1/c (No. 14), 76 atoms in the conventional cell
Cell: a = 7.044 Å, b = 11.626 Å, c = 13.767 Å, β = 108.88 °
Na ×4 at 0.7209 0.5539 0.8841; neighbours 5 O at 2.29–2.57 Å
Na ×4 at 0.5540 0.8992 0.8463; neighbours 6 O at 2.37–2.65 Å
U ×4 at 0.0324 0.7719 0.8614; neighbours 7 O at 1.79–2.44 Å
Mo ×4 at 0.9562 0.6008 0.5895; neighbours 5 O at 1.71–2.62 Å
Mo ×4 at 0.7837 0.9710 0.6321; neighbours 4 O at 1.72–1.83 Å
H ×4 at 0.7825 0.3086 0.8729; neighbours 1 O at 0.99 Å
H ×4 at 0.5042 0.6248 0.6284
H ×4 at 0.5348 0.1238 0.8271
O ×4 at 0.2925 0.8673 0.6773; neighbours 1 H at 0.99 Å, 2 Na at 2.32–2.48 Å
O ×4 at 0.9371 0.9574 0.9029; neighbours 2 Mo at 1.82–2.62 Å, 1 U at 2.38 Å, 1 Na at 2.64 Å
O ×4 at 0.9016 0.0851 0.5807; neighbours 1 Mo at 1.83 Å, 1 U at 2.31 Å, 1 Na at 2.57 Å
O ×4 at 0.7024 0.5950 0.5284; neighbours 1 Mo at 1.71 Å, 1 Na at 2.38 Å
O ×4 at 0.6523 0.8889 0.5282; neighbours 1 Mo at 1.72 Å, 1 Na at 2.29 Å
O ×4 at 0.2928 0.8032 0.8878; neighbours 1 U at 1.79 Å, 1 Na at 2.37 Å
O ×4 at 0.6171 0.0155 0.6941; neighbours 1 Mo at 1.74 Å, 2 Na at 2.32–2.65 Å
O ×4 at 0.7682 0.7424 0.8367; neighbours 1 U at 1.81 Å, 2 Na at 2.34–2.40 Å
O ×4 at 0.0742 0.7123 0.5377; neighbours 1 Mo at 1.81 Å, 1 U at 2.36 Å
O ×4 at 0.9947 0.6418 0.7176; neighbours 1 Mo at 1.76 Å, 1 U at 2.44 Å
O ×4 at 0.9746 0.8811 0.7167; neighbours 1 Mo at 1.80 Å, 1 U at 2.29 Å
Volume 266.7 Å³ per formula unit, formation energy -1.910 eV/atom

Cu3YV4O12
Space group Im-3 (No. 204), 40 atoms in the conventional cell
Cell: a = 7.277 Å
Y ×2 at 0.5000 0.5000 0.5000; neighbours 12 O at 2.52 Å
V ×8 at 0.7500 0.2500 0.2500; neighbours 6 O at 1.92 Å
Cu ×6 at 0.5000 0.0000 0.0000; neighbours 4 O at 1.96 Å
O ×24 at 0.3219 0.7976 0.5000; neighbours 2 V at 1.92 Å, 1 Cu at 1.96 Å, 1 Y at 2.52 Å
Volume 192.7 Å³ per formula unit, formation energy -2.241 eV/atom
Same arrangement of atoms: Cu3YCr4O12, CaCu3Pt4O12, Cu3LaFe4O12, CaCu3Ru4O12

Gd2Nb3Ge4
Space group Pnma (No. 62), 36 atoms in the conventional cell
Cell: a = 6.998 Å, b = 13.518 Å, c = 7.164 Å
Gd ×8 at 0.4977 0.9053 0.3274; neighbours 7 Ge at 2.87–3.09 Å, 7 Nb at 3.38–3.83 Å, 4 Gd at 3.56–4.20 Å
Nb ×4 at 0.6645 0.2500 0.0123; neighbours 6 Ge at 2.73–2.87 Å, 4 Nb at 3.04–3.07 Å, 4 Gd at 3.41–3.43 Å
Nb ×8 at 0.8396 0.3732 0.3288; neighbours 6 Ge at 2.62–2.77 Å, 5 Nb at 3.04–3.68 Å, 5 Gd at 3.38–3.83 Å
Ge ×4 at 0.8041 0.2500 0.6351; neighbours 1 Ge at 2.62 Å, 4 Nb at 2.73–2.87 Å, 4 Gd at 2.87–2.99 Å
Ge ×4 at 0.5387 0.2500 0.3765; neighbours 6 Nb at 2.62–2.75 Å, 1 Ge at 2.62 Å, 2 Gd at 3.00 Å
Ge ×8 at 0.6710 0.4580 0.0410; neighbours 4 Nb at 2.64–2.82 Å, 1 Ge at 2.71 Å, 4 Gd at 2.87–3.09 Å
Volume 169.4 Å³ per formula unit, formation energy -0.829 eV/atom

Li3Co3TiO8
Space group P6_3mc (No. 186), 30 atoms in the conventional cell
Cell: a = 5.641 Å, c = 9.038 Å
Li ×6 at 0.8283 0.6566 0.5571; neighbours 6 O at 1.94–2.16 Å
Ti ×2 at 0.6667 0.3333 0.9987; neighbours 6 O at 1.88–2.06 Å
Co ×6 at 0.8314 0.6628 0.2839; neighbours 6 O at 1.90–1.95 Å
O ×6 at 0.8384 0.6768 0.9048; neighbours 1 Ti at 1.88 Å, 2 Co at 1.95 Å, 2 Li at 2.13 Å
O ×6 at 0.9654 0.4827 0.1602; neighbours 2 Co at 1.90 Å, 2 Li at 1.94 Å, 1 Ti at 2.06 Å
O ×2 at 0.6667 0.3333 0.3948; neighbours 3 Co at 1.90 Å, 3 Li at 2.16 Å
O ×2 at 0.0000 0.0000 0.6784; neighbours 3 Co at 1.90 Å, 3 Li at 2.00 Å
Volume 124.5 Å³ per formula unit, formation energy -2.009 eV/atom
Same arrangement of atoms: Li3Co3NiO8, Li3Fe3TiO8, Li3MnFe3O8